## Crystal structures (computed, from a machine-learned potential, ±0.05 eV per atom)

ErPt
Space group Pnma (No. 62), 8 atoms in the conventional cell
Cell: a = 6.879 Å, b = 4.438 Å, c = 5.501 Å
Er ×4; neighbours 7 Pt at 2.85–2.98 Å, 10 Er at 3.64–4.44 Å
Pt ×4; neighbours 7 Er at 2.85–2.98 Å, 2 Pt at 2.85 Å
Volume 42.0 Å³ per formula unit, formation energy -2.51 eV per formula unit

LaCoC2
Space group Cc (No. 9), 16 atoms in the conventional cell
Cell: a = 5.449 Å, b = 5.448 Å, c = 7.471 Å, β = 102.21 °
La ×4; neighbours 8 C at 2.76–2.80 Å, 8 Co at 3.05–4.25 Å, 8 La at 3.83–4.55 Å
Co ×4; neighbours 4 C at 1.97–2.02 Å, 8 La at 3.05–4.25 Å
C ×4; neighbours 1 C at 1.36 Å, 2 Co at 2.01 Å, 4 La at 2.76–2.79 Å
C ×4; neighbours 1 C at 1.36 Å, 2 Co at 1.97–2.02 Å, 4 La at 2.76–2.80 Å
Volume 54.2 Å³ per formula unit, formation energy -1.31 eV per formula unit

CsMnGa2H4P3O14
Space group C2/c (No. 15), 100 atoms in the conventional cell
Cell: a = 13.441 Å, b = 10.331 Å, c = 8.877 Å, β = 109.05 °
Cs ×4; neighbours 12 O at 3.06–3.52 Å
Mn ×4; neighbours 6 O at 2.07–2.25 Å
Ga ×8; neighbours 5 O at 1.85–2.00 Å
P ×8; neighbours 4 O at 1.51–1.55 Å
P ×4; neighbours 4 O at 1.53 Å
H ×8; neighbours 1 O at 0.97 Å
H ×8; neighbours 1 O at 0.97 Å
O ×8; neighbours 1 P at 1.54 Å, 1 Ga at 1.95 Å, 1 Cs at 3.42 Å
O ×8; neighbours 1 P at 1.55 Å, 1 Ga at 1.86 Å
O ×8; neighbours 1 P at 1.54 Å, 1 Ga at 1.85 Å, 1 Cs at 3.48 Å
O ×8; neighbours 1 P at 1.53 Å, 1 Ga at 1.86 Å, 1 Cs at 3.09 Å
O ×8; neighbours 1 P at 1.54 Å, 1 Ga at 2.00 Å, 1 Mn at 2.25 Å
O ×8; neighbours 1 P at 1.51 Å, 1 Mn at 2.07 Å, 2 Cs at 3.06–3.52 Å
O ×8; neighbours 2 H at 0.97 Å, 1 Mn at 2.21 Å, 1 Cs at 3.25 Å
Volume 291.3 Å³ per formula unit, formation energy -55.14 eV per formula unit

Na2MnBPO7
Space group P2_1/m (No. 11), 24 atoms in the conventional cell
Cell: a = 5.225 Å, b = 6.276 Å, c = 8.958 Å, β = 92.68 °
Na ×4; neighbours 6 O at 2.16–2.87 Å
Mn ×2; neighbours 6 O at 1.83–1.99 Å
B ×2; neighbours 3 O at 1.29–1.43 Å
P ×2; neighbours 4 O at 1.53–1.55 Å
O ×2; neighbours 1 B at 1.29 Å, 2 Na at 2.16 Å
O ×2; neighbours 1 B at 1.41 Å, 1 Mn at 1.85 Å, 2 Na at 2.30 Å
O ×2; neighbours 1 B at 1.43 Å, 1 Mn at 1.83 Å, 2 Na at 2.25 Å
O ×4; neighbours 1 P at 1.54 Å, 1 Mn at 1.92 Å, 1 Na at 2.47 Å
O ×2; neighbours 1 P at 1.53 Å, 1 Mn at 1.99 Å, 2 Na at 2.46 Å
O ×2; neighbours 1 P at 1.55 Å, 1 Mn at 1.98 Å, 2 Na at 2.87 Å
Volume 146.7 Å³ per formula unit, formation energy -27.69 eV per formula unit

Rb2SnSi3O9
Space group P6_3/m (No. 176), 30 atoms in the conventional cell
Cell: a = 6.951 Å, c = 10.026 Å
Rb ×4; neighbours 12 O at 2.89–3.45 Å
Si ×6; neighbours 4 O at 1.60–1.66 Å
Sn ×2; neighbours 6 O at 2.03 Å
O ×12; neighbours 1 Si at 1.60 Å, 1 Sn at 2.03 Å, 2 Rb at 2.89–3.10 Å
O ×6; neighbours 2 Si at 1.64 Å, 4 Rb at 3.19–3.45 Å
Volume 209.8 Å³ per formula unit, formation energy -42.35 eV per formula unit
Same arrangement of atoms: K2ZrSi3O9, K2TiSi3O9, Cs2SnGe3O9, Cs2TiGe3O9

BaSrGdSbO6
Space group P222 (No. 16), 40 atoms in the conventional cell
Cell: a = 8.347 Å, b = 8.364 Å, c = 8.386 Å
Ba ×1; neighbours 12 O at 2.88–3.10 Å
Ba ×1; neighbours 12 O at 2.91–3.03 Å
Ba ×1; neighbours 12 O at 2.72–3.26 Å
Ba ×1; neighbours 12 O at 2.75–3.33 Å
Sr ×1; neighbours 12 O at 2.66–3.34 Å
Sr ×1; neighbours 12 O at 2.59–3.20 Å
Sr ×1; neighbours 12 O at 2.60–3.30 Å
Sr ×1; neighbours 12 O at 2.63–3.16 Å
Gd ×4; neighbours 6 O at 2.23–2.28 Å
Sb ×4; neighbours 6 O at 1.97–1.99 Å
O ×4; neighbours 1 Sb at 1.97 Å, 1 Gd at 2.23 Å, 3 Sr at 2.63–3.30 Å, 1 Ba at 3.10 Å
O ×4; neighbours 1 Sb at 1.98 Å, 1 Gd at 2.24 Å, 2 Ba at 2.75–2.88 Å, 2 Sr at 3.05–3.16 Å
O ×4; neighbours 1 Sb at 1.99 Å, 1 Gd at 2.28 Å, 1 Sr at 2.60 Å, 3 Ba at 2.94–3.33 Å
O ×4; neighbours 1 Sb at 1.98 Å, 1 Gd at 2.26 Å, 3 Ba at 2.72–3.03 Å, 1 Sr at 3.20 Å
O ×4; neighbours 1 Sb at 1.98 Å, 1 Gd at 2.25 Å, 2 Sr at 2.66–3.03 Å, 2 Ba at 2.91–3.26 Å
O ×4; neighbours 1 Sb at 1.97 Å, 1 Gd at 2.23 Å, 3 Sr at 2.59–3.34 Å, 1 Ba at 2.96 Å
Volume 146.4 Å³ per formula unit, formation energy -29.90 eV per formula unit